Relaxed crystal structures (calculated, from a machine-learned potential, ±3 kJ/mol per atom)

### MnI2O6
Space group Pbcn (No. 60), 36 atoms in the conventional cell
Cell: a = 14.617 Å, b = 6.737 Å, c = 5.366 Å
Mn ×4 at 0.0000 0.6410 0.2500; neighbours 6 O at 2.12–2.21 Å
I ×8 at 0.8488 0.7899 0.7435; neighbours 3 O at 1.79–1.83 Å
O ×8 at 0.9195 0.6068 0.9075; neighbours 1 I at 1.83 Å, 2 Mn at 2.19–2.21 Å
O ×8 at 0.9178 0.8345 0.4666; neighbours 1 I at 1.82 Å, 1 Mn at 2.12 Å
O ×8 at 0.7394 0.8677 0.1242; neighbours 1 I at 1.79 Å
Volume 132.1 Å³ per formula unit, formation energy -669 kJ/mol

### MnI2O6
Space group P2_1 (No. 4), 18 atoms in the conventional cell
Cell: a = 5.619 Å, b = 4.958 Å, c = 9.715 Å, β = 90.25 °
Mn ×2 at 0.2351 0.1839 0.2444; neighbours 6 O at 2.14–2.18 Å
I ×2 at 0.7394 0.2559 0.4304; neighbours 3 O at 1.81 Å
I ×2 at 0.2649 0.2653 0.9011; neighbours 3 O at 1.81 Å
O ×2 at 0.1509 0.4037 0.0602; neighbours 1 I at 1.81 Å, 1 Mn at 2.15 Å
O ×2 at 0.3397 0.9644 0.4244; neighbours 1 I at 1.81 Å, 1 Mn at 2.14 Å
O ×2 at 0.0112 0.4256 0.3797; neighbours 1 I at 1.81 Å, 1 Mn at 2.18 Å
O ×2 at 0.5442 0.4470 0.8952; neighbours 1 I at 1.81 Å, 1 Mn at 2.18 Å
O ×2 at 0.0964 0.4641 0.7787; neighbours 1 I at 1.81 Å, 1 Mn at 2.17 Å
O ×2 at 0.5422 0.4149 0.3061; neighbours 1 I at 1.82 Å, 1 Mn at 2.15 Å
Volume 135.3 Å³ per formula unit, formation energy -700 kJ/mol

Mixtures of solids and their lowest-energy products at 0 K

MnI2 + Hg: no products of lower energy found
TiBr4 + SnBr4: no products of lower energy found
MnF4 + NiF2: no products of lower energy found
PtTe2 + PdTe: no products of lower energy found
ThSe2 + Fe: no products of lower energy found
Sb2O5 + Re → ReO2 + Sb2O3   −34 ± 4 kcal/mol
Cs2S + US3 → 2 CsS + US2   −16 ± 4 kcal/mol
Sc2Se3 + TiSe2: no products of lower energy found

MnI2 + In: no products of lower energy found

2 P2O5 + CoO → CoP4O11
Formation energies (eV): P2O5 -15.773; CoO -2.409; CoP4O11 -36.228.
ΔE = 1×(-36.228) − 2×(-15.773) − 1×(-2.409) ≈ -2.27 ± 0.3 eV

YBr3 + Fe: no products of lower energy found

MnI2 + GaI3: no products of lower energy found

Lu2O3 + Gd2O3: no products of lower energy found

3 Gd2O3 + 3 Ga2O3 → Gd3Ga5O12 + Gd3GaO6
Formation energies (kJ/mol): Gd2O3 -1839; Ga2O3 -1099; Gd3Ga5O12 -5657; Gd3GaO6 -3346.
ΔE = 1×(-5657) + 1×(-3346) − 3×(-1839) − 3×(-1099) = -189 ± 50 kJ/mol

Dy2O3 + MgO: no products of lower energy found

CsCl + Pb: no products of lower energy found

La2S3 + TcS2: no products of lower energy found

25 MnI2 + 24 Sc -> 25 Mn + 2 Sc12I25   -641 ± 18 kcal/mol
K2Se + Bi: no products of lower energy found
CsBr + Zn: no products of lower energy found
4 CrO3 + 2 Sb2O5 -> 3 O2 + 4 CrSbO4   -50 ± 14 kcal/mol
Yb2S3 + 3 Ca -> 2 Yb + 3 CaS   -105 ± 6 kcal/mol
CoCl2 + 2 Rb -> Co + 2 RbCl   -133 ± 2 kcal/mol

MnI2 + BaI2: no products of lower energy found

CaI2 + Co: no products of lower energy found

4 GeSe + 5 Ce2Se3 → 4 Ge + Ce10Se19
Formation energies (eV): GeSe -0.485; Ce2Se3 -11.249; Ge 0.000; Ce10Se19 -58.628.
ΔE = 4×(0.000) + 1×(-58.628) − 4×(-0.485) − 5×(-11.249) ≈ -0.44 ± 1.3 eV

2 AlN + 3 Zr → ZrAl2 + 2 ZrN
Formation energies (eV): AlN -3.260; Zr 0.000; ZrAl2 -1.691; ZrN -3.775.
ΔE = 1×(-1.691) + 2×(-3.775) − 2×(-3.260) − 3×(0.000) ≈ -2.72 ± 0.6 eV

2 PtS + Ru → 2 Pt + RuS2
Formation energies (eV): PtS -0.82; Ru 0.00; Pt 0.00; RuS2 -2.10.
ΔE = 2×(0.00) + 1×(-2.10) − 2×(-0.82) − 1×(0.00) = -0.46 ± 0.17 eV

GaCl3 + Ru: no products of lower energy found

MnI2 + AlI3: no products of lower energy found

PCl3 + CuCl2: no products of lower energy found

Al2S3 + SnS2: no products of lower energy found

MnI2 + Ta: no products of lower energy found

3 PdI2 + 2 Sm ⟶ 3 Pd + 2 SmI3
Formation energies (kcal/mol): PdI2 -18.4; Sm 0.0; Pd 0.0; SmI3 -140.2.
ΔE = 3×(0.0) + 2×(-140.2) − 3×(-18.4) − 2×(0.0) ≈ -225 ± 5 kcal/mol

4 AgF + Hf ⟶ 4 Ag + HfF4
Formation energies (kcal/mol): AgF -48.8; Hf 0.0; Ag 0.0; HfF4 -463.9.
ΔE = 4×(0.0) + 1×(-463.9) − 4×(-48.8) − 1×(0.0) ≈ -269 ± 4 kcal/mol

GeTe + Pt ⟶ PtGeTe
Formation energies (kcal/mol): GeTe -3; Pt 0; PtGeTe -33.
ΔE = 1×(-33) − 1×(-3) − 1×(0) = -30 ± 3 kcal/mol

6 MnF2 + 2 XeF4 ⟶ Xe + 6 MnF3 + XeF2
Formation energies (kcal/mol): MnF2 -206.8; XeF4 -62.7; Xe 0.0; MnF3 -250.0; XeF2 -36.2.
ΔE = 1×(0.0) + 6×(-250.0) + 1×(-36.2) − 6×(-206.8) − 2×(-62.7) ≈ -170 ± 13 kcal/mol

IrCl3 + RuCl3: no products of lower energy found

MnI2O4 polymorphs (±5 kJ/mol)

1) P2_1/c, 109.2 Å³ per formula unit, energy above the lowest 0.0 kJ/mol; a = 6.185 Å, b = 6.604 Å, c = 5.877 Å, β = 114.5 °
   Mn (0.000, 0.500, 0.500): 4 O at 1.84–1.88 Å
   I (0.358, 0.963, 0.641): 2 O at 2.02–2.06 Å, 1 I at 2.92 Å
   O (0.081, 0.613, 0.819): 1 Mn at 1.88 Å, 1 I at 2.02 Å
   O (0.314, 0.467, 0.561): 1 Mn at 1.84 Å, 1 I at 2.06 Å

2) Pnnm, 120.1 Å³ per formula unit, energy above the lowest 35.3 kJ/mol; a = 5.493 Å, b = 6.725 Å, c = 6.502 Å
   Mn (0.000, 0.000, 0.500): 4 O at 1.84 Å
   I (0.289, 0.373, 0.500): 2 O at 1.99 Å, 1 I at 2.88 Å
   O (0.817, 0.130, 0.695): 1 Mn at 1.84 Å, 1 I at 1.99 Å

Mixtures of solids and their lowest-energy products at 0 K

MnI2 + KI: no products of lower energy found

PdF4 + AlF3: no products of lower energy found

6 NbCl5 + 7 Fe ⟶ 7 FeCl2 + 2 Nb3Cl8
Formation energies (eV): NbCl5 −8.3926; Fe 0.0000; FeCl2 −3.5794; Nb3Cl8 −16.7275.
ΔE = 7×(−3.5794) + 2×(−16.7275) − 6×(−8.3926) − 7×(0.0000) ≈ −8.16 ± 0.8 eV

3 XeF2 + 2 Lu ⟶ 3 Xe + 2 LuF3
Formation energies (eV): XeF2 −1.571; Lu 0.000; Xe 0.000; LuF3 −17.445.
ΔE = 3×(0.000) + 2×(−17.445) − 3×(−1.571) − 2×(0.000) ≈ −30.18 ± 0.2 eV